# Crystal structures (calculated, from a machine-learned potential, ±0.05 eV per atom)

### LiNdTi2O6
Space group P4/nbm (No. 125), 20 atoms in the conventional cell, origin choice 2
Cell: a = 5.321 Å, c = 7.806 Å
Li ×2 at 0.7500 0.2500 0.0000
Nd ×2 at 0.7500 0.2500 0.5000; neighbours 12 O at 2.38–2.97 Å
Ti ×4 at 0.7500 0.7500 0.2367; neighbours 6 O at 1.85–2.06 Å
O ×2 at 0.7500 0.7500 0.0000; neighbours 2 Ti at 1.85 Å
O ×2 at 0.7500 0.7500 0.5000; neighbours 2 Ti at 2.06 Å, 4 Nd at 2.66 Å
O ×8 at 0.9449 0.4449 0.7404; neighbours 2 Ti at 1.93 Å, 2 Nd at 2.38–2.97 Å
Volume 110.5 Å³ per formula unit, formation energy -32.82 eV per formula unit

### Li3Nd3W2O12
Space group Ia-3d (No. 230), 160 atoms in the conventional cell
Cell: a = 12.389 Å
Li ×24 at 0.8750 0.0000 0.2500; neighbours 4 O at 1.89 Å
Nd ×24 at 0.5000 0.7500 0.6250; neighbours 8 O at 2.41–2.49 Å
W ×16 at 0.0000 0.5000 0.5000; neighbours 6 O at 1.92 Å
O ×96 at 0.8567 0.5287 0.0522; neighbours 1 Li at 1.89 Å, 1 W at 1.92 Å, 2 Nd at 2.41–2.49 Å
Volume 237.7 Å³ per formula unit, formation energy -59.62 eV per formula unit

### LiNdW2O8
Space group I-4 (No. 82), 24 atoms in the conventional cell
Cell: a = 5.218 Å, c = 11.176 Å
Li ×2 at 0.5000 0.5000 0.5000; neighbours 8 O at 2.40–2.46 Å
Nd ×2 at 0.0000 0.5000 0.2500; neighbours 8 O at 2.41–2.45 Å
W ×2 at 0.5000 0.5000 0.0000; neighbours 4 O at 1.79 Å
W ×2 at 0.5000 0.0000 0.2500; neighbours 8 O at 1.79–2.83 Å
O ×8 at 0.7386 0.3439 0.0883; neighbours 2 W at 1.79–2.83 Å, 1 Nd at 2.41 Å, 1 Li at 2.46 Å
O ×8 at 0.3457 0.7563 0.3366; neighbours 1 W at 1.79 Å, 1 Li at 2.40 Å, 1 Nd at 2.45 Å
Volume 152.2 Å³ per formula unit, formation energy -31.88 eV per formula unit

### Li7Nd3Zr2O12
Space group I4_1/acd (No. 142), 192 atoms in the conventional cell, origin choice 2
Cell: a = 12.852 Å, c = 12.421 Å
Li ×8 at 0.0000 0.7500 0.6250; neighbours 4 O at 1.87 Å
Li ×16 at 0.1824 0.9324 0.8750; neighbours 6 O at 1.94–2.36 Å
Li ×32 at 0.5797 0.0876 0.6954; neighbours 4 O at 1.84–2.18 Å
Nd ×8 at 0.0000 0.7500 0.8750; neighbours 8 O at 2.47–2.55 Å
Nd ×16 at 0.6274 0.0000 0.2500; neighbours 8 O at 2.40–2.54 Å
Zr ×16 at 0.0000 0.5000 0.0000; neighbours 6 O at 2.09 Å
O ×32 at 0.7772 0.0980 0.3052; neighbours 3 Li at 1.84–2.36 Å, 1 Zr at 2.10 Å, 2 Nd at 2.40–2.46 Å
O ×32 at 0.6936 0.2842 0.4043; neighbours 3 Li at 1.94–2.01 Å, 1 Zr at 2.09 Å, 2 Nd at 2.50–2.55 Å
O ×32 at 0.6008 0.1931 0.2166; neighbours 2 Li at 1.87–2.18 Å, 1 Zr at 2.09 Å, 2 Nd at 2.47–2.54 Å
Volume 256.5 Å³ per formula unit, formation energy -74.13 eV per formula unit

### LiNd2Os
Space group Fm-3m (No. 225), 16 atoms in the conventional cell
Cell: a = 7.056 Å
Li ×4 at 0.5000 0.5000 0.5000; neighbours 8 Nd at 3.06 Å
Nd ×8 at 0.7500 0.2500 0.7500; neighbours 4 Os at 3.06 Å, 4 Li at 3.06 Å, 18 Nd at 3.53–4.99 Å
Os ×4 at 0.0000 0.0000 0.0000; neighbours 8 Nd at 3.06 Å
Volume 87.8 Å³ per formula unit, formation energy -0.26 eV per formula unit

### Li2NdPb
Space group Fm-3m (No. 225), 16 atoms in the conventional cell
Cell: a = 6.877 Å
Li ×8 at 0.2500 0.2500 0.2500; neighbours 4 Pb at 2.98 Å, 4 Nd at 2.98 Å
Nd ×4 at 0.5000 0.5000 0.5000; neighbours 8 Li at 2.98 Å, 6 Pb at 3.44 Å, 12 Nd at 4.86 Å
Pb ×4 at 0.0000 0.5000 0.5000; neighbours 8 Li at 2.98 Å, 6 Nd at 3.44 Å
Volume 81.3 Å³ per formula unit, formation energy -1.74 eV per formula unit

### LiNd2Rh
Space group Fm-3m (No. 225), 16 atoms in the conventional cell
Cell: a = 7.104 Å
Li ×4 at 0.0000 0.0000 0.0000; neighbours 8 Nd at 3.08 Å
Nd ×8 at 0.2500 0.7500 0.2500; neighbours 4 Rh at 3.08 Å, 4 Li at 3.08 Å, 18 Nd at 3.55–5.02 Å
Rh ×4 at 0.0000 0.0000 0.5000; neighbours 8 Nd at 3.08 Å
Volume 89.6 Å³ per formula unit, formation energy -1.34 eV per formula unit

### Li3Nd2Sb3
Space group R-3m (No. 166), 24 atoms in the conventional cell
Cell: a = 5.135 Å, c = 29.825 Å
Li ×3 at 0.0000 0.0000 0.5000; neighbours 6 Sb at 3.27 Å, 6 Nd at 3.53 Å
Li ×6 at 0.3333 0.6667 0.3550; neighbours 4 Sb at 2.95–3.03 Å, 3 Nd at 3.82 Å
Nd ×6 at 0.3333 0.6667 0.5643; neighbours 5 Sb at 3.01–3.30 Å, 6 Li at 3.53–3.82 Å, 3 Nd at 4.85 Å
Sb ×6 at 0.3333 0.6667 0.4537; neighbours 4 Li at 2.95–3.27 Å, 4 Nd at 3.01–3.30 Å
Sb ×3 at 0.3333 0.6667 0.6667; neighbours 6 Li at 3.03 Å, 2 Nd at 3.05 Å
Volume 227.5 Å³ per formula unit, formation energy -6.86 eV per formula unit